Relaxed crystal structures (computed, ±1.2 kcal/mol per atom)

### Cs2NaMoCl6
Space group Fm-3m (No. 225), 40 atoms in the conventional cell
Cell: a = 10.317 Å
Cs ×8 at 0.2500 0.7500 0.2500
Na ×4 at 0.5000 0.5000 0.5000
Mo ×4 at 0.0000 0.0000 0.0000
Cl ×24 at 0.2368 0.5000 0.5000
Volume 274.5 Å³ per formula unit, formation energy -431 kcal/mol
Same arrangement of atoms: Pb2LuVO6, Cs2TlHgF6, Pb2ZrSnO6, Cs2KEuCl6

### Li2SrIn
Space group Cm (No. 8), 8 atoms in the conventional cell
Cell: a = 8.324 Å, b = 4.818 Å, c = 6.301 Å, β = 116.26 °
Sr ×2 at 0.6305 0.5000 0.2672
Li ×2 at 0.8225 0.5000 0.8421
Li ×2 at 0.1199 0.5000 0.7352
In ×2 at 0.4267 0.5000 0.6555
Volume 113.3 Å³ per formula unit, formation energy -21 kcal/mol

### NaY2Pb
Space group Fmmm (No. 69), 16 atoms in the conventional cell
Cell: a = 7.520 Å, b = 7.537 Å, c = 7.555 Å
Na ×4 at 0.0000 0.0000 0.5000
Y ×8 at 0.7500 0.2500 0.7500
Pb ×4 at 0.0000 0.5000 0.5000
Volume 107.0 Å³ per formula unit, formation energy -22 kcal/mol

### Pt4SeS3
Space group P-4m2 (No. 115), 8 atoms in the conventional cell
Cell: a = 3.496 Å, c = 12.367 Å
Pt ×2 at 0.5000 0.0000 0.3674
Pt ×2 at 0.5000 0.0000 0.8778
Se ×1 at 0.0000 0.0000 0.5000
S ×1 at 0.0000 0.0000 0.0000
S ×2 at 0.0000 0.0000 0.2445
Volume 151.2 Å³ per formula unit, formation energy -67 kcal/mol

### Li3In2P3O12
Space group P2_1/c (No. 14), 80 atoms in the conventional cell
Cell: a = 8.522 Å, b = 8.854 Å, c = 14.852 Å, β = 124.93 °
Li ×4 at 0.0017 0.7168 0.6799
Li ×4 at 0.7163 0.4885 0.6514
Li ×4 at 0.6008 0.4149 0.1846
In ×4 at 0.1369 0.5368 0.8963
In ×4 at 0.6603 0.4696 0.3977
P ×4 at 0.5543 0.7476 0.5089
P ×4 at 0.2675 0.6218 0.1576
P ×4 at 0.0371 0.3905 0.6534
O ×4 at 0.6989 0.2926 0.3172
O ×4 at 0.8644 0.4224 0.8051
O ×4 at 0.4517 0.3302 0.4012
O ×4 at 0.4057 0.6276 0.9483
O ×4 at 0.1336 0.5050 0.7496
O ×4 at 0.9812 0.7365 0.8060
O ×4 at 0.8326 0.4541 0.5719
O ×4 at 0.4511 0.5290 0.2215
O ×4 at 0.2432 0.3115 0.9392
O ×4 at 0.8557 0.6166 0.3997
O ×4 at 0.5081 0.6360 0.4175
O ×4 at 0.1604 0.6006 0.0352
Volume 229.7 Å³ per formula unit, formation energy -1151 kcal/mol

### BaMg14CrO16
Space group Pmm2 (No. 25), 32 atoms in the conventional cell
Cell: a = 4.120 Å, b = 8.109 Å, c = 10.404 Å
Ba ×1 at 0.0000 0.0000 0.0572
Mg ×1 at 0.0000 0.0000 0.5209
Mg ×1 at 0.0000 0.5000 0.0138
Mg ×1 at 0.5000 0.0000 0.3221
Mg ×1 at 0.5000 0.0000 0.7377
Mg ×1 at 0.5000 0.5000 0.2170
Mg ×1 at 0.5000 0.5000 0.7145
Mg ×2 at 0.5000 0.2626 0.9318
Mg ×2 at 0.5000 0.2507 0.5157
Mg ×2 at 0.0000 0.2627 0.3082
Mg ×2 at 0.0000 0.2495 0.7444
Cr ×1 at 0.0000 0.5000 0.5159
O ×2 at 0.0000 0.2720 0.9422
O ×2 at 0.0000 0.2527 0.5060
O ×2 at 0.5000 0.2495 0.2911
O ×2 at 0.5000 0.2541 0.7320
O ×1 at 0.5000 0.0000 0.9353
O ×1 at 0.5000 0.0000 0.5148
O ×1 at 0.5000 0.5000 0.0146
O ×1 at 0.5000 0.5000 0.5201
O ×1 at 0.0000 0.0000 0.3109
O ×1 at 0.0000 0.0000 0.7135
O ×1 at 0.0000 0.5000 0.2223
O ×1 at 0.0000 0.5000 0.7256
Volume 347.6 Å³ per formula unit, formation energy -2115 kcal/mol

### CsNa7Ta8O24
Space group Pm-3m (No. 221), 40 atoms in the conventional cell
Cell: a = 7.906 Å
Cs ×1 at 0.0000 0.0000 0.0000
Na ×3 at 0.0000 0.0000 0.5000
Na ×3 at 0.0000 0.5000 0.5000
Na ×1 at 0.5000 0.5000 0.5000
Ta ×8 at 0.2521 0.2521 0.2521
O ×12 at 0.2569 0.0000 0.2569
O ×12 at 0.2529 0.5000 0.2529
Volume 494.2 Å³ per formula unit, formation energy -2625 kcal/mol
Same arrangement of atoms: La7SmMn8O24, BaSr7Ti8O24, La7SmFe8O24, SrCa7Mn8O24

### MgGa2O4
Space group Imma (No. 74), 28 atoms in the conventional cell
Cell: a = 5.789 Å, b = 5.876 Å, c = 8.211 Å
Mg ×4 at 0.7500 0.7500 0.7500
Ga ×4 at 0.5000 0.7500 0.1346
Ga ×4 at 0.5000 0.0000 0.5000
O ×8 at 0.5000 0.9911 0.7375
O ×8 at 0.7357 0.7500 0.5003
Volume 69.8 Å³ per formula unit, formation energy -414 kcal/mol